Relaxed crystal structures (computed, ±0.05 eV/atom)

RuOsSi2
Space group Fm-3m (No. 225), 16 atoms in the conventional cell
Cell: a = 5.844 Å
Si ×8 at 0.2500 0.2500 0.2500
Os ×4 at 0.0000 0.5000 0.0000
Ru ×4 at 0.0000 0.0000 0.0000
Volume 49.9 Å³ per formula unit, formation energy -0.440 eV/atom

Li4Ni5Ti2O12
Space group P2_1 (No. 4), 46 atoms in the conventional cell
Cell: a = 4.929 Å, b = 8.809 Å, c = 9.730 Å, β = 101.38 °
Li ×2 at 0.4996 0.9250 0.2322
Li ×2 at 0.9942 0.9371 0.7615
Li ×2 at 0.7448 0.5807 0.9998
Li ×2 at 0.0009 0.5766 0.7539
Ti ×2 at 0.2468 0.7430 0.9921
Ti ×2 at 0.7363 0.7493 0.4801
Ni ×2 at 0.2524 0.9159 0.5008
Ni ×2 at 0.7492 0.9202 0.9957
Ni ×2 at 0.5088 0.7539 0.7511
Ni ×2 at 0.2531 0.5793 0.4980
Ni ×2 at 0.0001 0.7438 0.2388
O ×2 at 0.3922 0.9055 0.8838
O ×2 at 0.6512 0.9070 0.6060
O ×2 at 0.6279 0.7702 0.1054
O ×2 at 0.3810 0.7515 0.3746
O ×2 at 0.8728 0.9041 0.3739
O ×2 at 0.1106 0.9053 0.1129
O ×2 at 0.8940 0.7586 0.8695
O ×2 at 0.3730 0.5938 0.8764
O ×2 at 0.6159 0.5930 0.6092
O ×2 at 0.1342 0.7345 0.6049
O ×2 at 0.9009 0.5845 0.3846
O ×2 at 0.1294 0.5889 0.1069
Volume 207.1 Å³ per formula unit, formation energy -2.014 eV/atom